## Crystal structures (calculated, ±0.03 eV per atom)

Mg6CoSiO8
Space group Cm (No. 8), 32 atoms in the conventional cell
Cell: a = 5.919 Å, b = 6.185 Å, c = 8.379 Å, β = 90.09 °
Mg ×2 at 0.5061 0.5000 0.5002
Mg ×2 at 0.0040 0.5000 0.5005
Mg ×4 at 0.7536 0.2473 0.2510
Mg ×4 at 0.7547 0.2471 0.7504
Co ×2 at 0.5643 0.5000 0.9994
Si ×2 at 0.0011 0.5000 0.0153
O ×2 at 0.5049 0.5000 0.2532
O ×2 at 0.5059 0.5000 0.7462
O ×2 at 0.0036 0.5000 0.2462
O ×2 at 0.0053 0.5000 0.7387
O ×4 at 0.1884 0.6981 0.0029
O ×4 at 0.7553 0.2495 0.4958
Volume 153.4 Å³ per formula unit, formation energy -41.93 eV per formula unit

Mg14CoSiO16
Space group Cm (No. 8), 64 atoms in the conventional cell
Cell: a = 11.793 Å, b = 11.793 Å, c = 4.271 Å, β = 90.04 °
Mg ×4 at 0.7492 0.7510 0.9968
Mg ×4 at 0.3773 0.3774 0.4970
Mg ×4 at 0.6227 0.6228 0.4973
Mg ×4 at 0.6255 0.1254 0.4965
Mg ×4 at 0.3741 0.8740 0.4975
Mg ×4 at 0.5006 0.2557 0.9976
Mg ×2 at 0.2432 0.0000 0.9980
Mg ×2 at 0.7549 0.0000 0.9973
Co ×2 at 0.9997 0.0000 0.9972
Si ×2 at 0.4961 0.0000 0.9866
O ×4 at 0.1326 0.8682 0.9971
O ×4 at 0.3831 0.1160 0.9985
O ×4 at 0.3681 0.6327 0.9969
O ×4 at 0.6184 0.8807 0.9970
O ×4 at 0.4999 0.2480 0.4966
O ×2 at 0.2521 0.0000 0.4971
O ×2 at 0.7481 0.0000 0.4963
O ×2 at 0.0001 0.0000 0.4972
O ×4 at 0.2502 0.2497 0.4966
O ×2 at 0.4998 0.0000 0.5993
Volume 297.0 Å³ per formula unit, formation energy -90.63 eV per formula unit

Mg3Co2Si4O14
Space group C2/c (No. 15), 92 atoms in the conventional cell
Cell: a = 16.712 Å, b = 7.461 Å, c = 9.696 Å, β = 124.39 °
Mg ×8 at 0.1691 0.9090 0.3874
Mg ×4 at 0.0000 0.3914 0.7500
Co ×4 at 0.0000 0.7939 0.7500
Co ×4 at 0.5000 0.5000 0.5000
Si ×8 at 0.8169 0.7302 0.7956
Si ×8 at 0.3824 0.1394 0.3977
O ×8 at 0.0690 0.7652 0.1742
O ×8 at 0.9315 0.0400 0.0870
O ×8 at 0.0453 0.4064 0.4078
O ×8 at 0.1106 0.1192 0.1957
O ×8 at 0.7866 0.2757 0.8769
O ×8 at 0.1524 0.4678 0.2281
O ×8 at 0.6971 0.2179 0.5545
Volume 249.4 Å³ per formula unit, formation energy -61.58 eV per formula unit

Mg14CoSiO16
Space group Pm (No. 6), 32 atoms in the conventional cell
Cell: a = 4.258 Å, b = 8.333 Å, c = 8.380 Å, β = 90.07 °
Mg ×1 at 0.9972 0.5000 0.4989
Mg ×1 at 0.9964 0.0000 0.4984
Mg ×2 at 0.4983 0.7443 0.0003
Mg ×2 at 0.4976 0.7487 0.4999
Mg ×1 at 0.4976 0.5000 0.7534
Mg ×1 at 0.4968 0.0000 0.7489
Mg ×1 at 0.4966 0.5000 0.2462
Mg ×1 at 0.4951 0.0000 0.2493
Mg ×2 at 0.9989 0.7417 0.7498
Mg ×2 at 0.9979 0.7488 0.2493
Co ×1 at 0.9919 0.5000 0.0001
Si ×1 at 0.9838 0.0000 0.9851
O ×1 at 0.9976 0.5000 0.7399
O ×1 at 0.9981 0.0000 0.7644
O ×1 at 0.9967 0.5000 0.2593
O ×1 at 0.9943 0.0000 0.2564
O ×2 at 0.4982 0.7519 0.7521
O ×2 at 0.4971 0.7517 0.2478
O ×1 at 0.4929 0.5000 0.9996
O ×1 at 0.5937 0.0000 0.9982
O ×1 at 0.4972 0.5000 0.5002
O ×1 at 0.4960 0.0000 0.5043
O ×2 at 0.0037 0.7783 0.9969
O ×2 at 0.9975 0.7534 0.5026
Volume 297.3 Å³ per formula unit, formation energy -91.06 eV per formula unit

MgCoSiO5
Space group P-1 (No. 2), 16 atoms in the conventional cell
Cell: a = 5.213 Å, b = 5.227 Å, c = 6.716 Å, α = 107.46 °, β = 106.87 °, γ = 99.57 °
Mg ×2 at 0.2670 0.6309 0.7316
Co ×1 at 0.0000 0.0000 0.5000
Co ×1 at 0.0000 0.0000 0.0000
Si ×2 at 0.6800 0.3597 0.7531
O ×2 at 0.7696 0.2402 0.9510
O ×2 at 0.8725 0.3239 0.5971
O ×2 at 0.6499 0.7471 0.3985
O ×2 at 0.3143 0.3112 0.1497
O ×2 at 0.9136 0.0562 0.2440
Volume 80.3 Å³ per formula unit, formation energy -18.14 eV per formula unit

MgCo2Si4O12
Space group P1 (No. 1), 19 atoms in the conventional cell
Cell: a = 5.275 Å, b = 6.413 Å, c = 6.462 Å, α = 83.09 °, β = 74.85 °, γ = 75.14 °
Mg ×1 at 0.2506 0.7251 0.2741
Co ×1 at 0.2560 0.1101 0.8947
Co ×1 at 0.7509 0.9140 0.0877
Si ×1 at 0.2293 0.2031 0.3907
Si ×1 at 0.2680 0.6158 0.7940
Si ×1 at 0.7372 0.3833 0.2072
Si ×1 at 0.7617 0.7949 0.6155
O ×1 at 0.4280 0.3726 0.3420
O ×1 at 0.0675 0.6575 0.6312
O ×1 at 0.5568 0.6386 0.6437
O ×1 at 0.9433 0.3543 0.3601
O ×1 at 0.2131 0.0842 0.6206
O ×1 at 0.2844 0.3810 0.9124
O ×1 at 0.8408 0.8811 0.3685
O ×1 at 0.6644 0.6321 0.1187
O ×1 at 0.8492 0.1932 0.0391
O ×1 at 0.6460 0.9606 0.8072
O ×1 at 0.3457 0.0235 0.2075
O ×1 at 0.1573 0.7940 0.9770
Volume 203.6 Å³ per formula unit, formation energy -48.99 eV per formula unit

MgCoSmO3
Space group Imm2 (No. 44), 12 atoms in the conventional cell
Cell: a = 3.116 Å, b = 4.074 Å, c = 10.685 Å
Sm ×2 at 0.5000 0.5000 0.1613
Mg ×2 at 0.0000 0.0000 0.3609
Co ×2 at 0.0000 0.0000 0.9847
O ×2 at 0.0000 0.0000 0.1735
O ×2 at 0.0000 0.5000 0.9809
O ×2 at 0.0000 0.5000 0.3394
Volume 67.8 Å³ per formula unit, formation energy -14.76 eV per formula unit

Mg6CoSnO8
Space group P4/mmm (No. 123), 16 atoms in the conventional cell
Cell: a = 4.333 Å, c = 8.687 Å
Mg ×1 at 0.0000 0.0000 0.0000
Mg ×1 at 0.0000 0.0000 0.5000
Mg ×4 at 0.5000 0.0000 0.2325
Co ×1 at 0.5000 0.5000 0.0000
Sn ×1 at 0.5000 0.5000 0.5000
O ×2 at 0.5000 0.5000 0.2408
O ×2 at 0.0000 0.0000 0.2502
O ×2 at 0.5000 0.0000 0.0000
O ×2 at 0.5000 0.0000 0.5000
Volume 163.1 Å³ per formula unit, formation energy -38.99 eV per formula unit